Relaxed crystal structures (computed, ±5 kJ/mol per atom)

### TiVMn2
Space group Fm-3m (No. 225), 16 atoms in the conventional cell
Cell: a = 5.881 Å
Ti ×4 at 0.5000 0.5000 0.5000
Mn ×8 at 0.2500 0.7500 0.7500
V ×4 at 0.0000 0.0000 0.0000
Volume 50.9 Å³ per formula unit, formation energy -85 kJ/mol
Same arrangement of atoms: HfTaOs2, Hf2TcIr, NaPd2Pb, Sc2CoCu

---

### TiWMn2
Space group Fm-3m (No. 225), 16 atoms in the conventional cell
Cell: a = 5.960 Å
Ti ×4 at 0.0000 0.0000 0.0000
Mn ×8 at 0.2500 0.7500 0.2500
W ×4 at 0.0000 0.5000 0.0000
Volume 52.9 Å³ per formula unit, formation energy -64 kJ/mol
Same arrangement of atoms: ZrAu2Cd, VRu2Ge, MgSmAg2, LiPd2Bi